Crystal structures of TmCu2Ge2 (computed, machine-learned potential, ±3 kJ/mol)

a) I4/mmm, 83.1 Å³ per formula unit, energy above the lowest 93.4 kJ/mol; a = 4.104 Å, c = 9.866 Å
   Tm (0.500, 0.500, 0.500): 10 Cu at 3.13–3.77 Å, 8 Ge at 3.21 Å, 4 Tm at 4.10 Å
   Cu (0.000, 0.000, 0.382): 1 Cu at 2.33 Å, 4 Ge at 2.43 Å, 5 Tm at 3.13–3.77 Å
   Ge (0.000, 0.500, 0.250): 4 Cu at 2.43 Å, 4 Tm at 3.21 Å

b) I4/mmm, 81.3 Å³ per formula unit, energy above the lowest 0.0 kJ/mol; a = 3.977 Å, c = 10.276 Å
   Tm (0.500, 0.500, 0.500): 8 Ge at 3.06 Å, 8 Cu at 3.25 Å, 4 Tm at 3.98 Å
   Cu (0.500, 0.000, 0.750): 4 Ge at 2.41 Å, 4 Cu at 2.81 Å, 4 Tm at 3.25 Å
   Ge (0.500, 0.500, 0.882): 4 Cu at 2.41 Å, 1 Ge at 2.42 Å, 4 Tm at 3.06 Å